Relaxed crystal structures (computed, from a machine-learned potential, ±5 kJ/mol per atom)

### GdSb
Space group Fm-3m (No. 225), 8 atoms in the conventional cell
Cell: a = 6.184 Å
Gd ×4 at 0.0000 0.5000 0.0000; neighbours 6 Sb at 3.09 Å, 12 Gd at 4.37 Å
Sb ×4 at 0.0000 0.0000 0.0000; neighbours 6 Gd at 3.09 Å
Volume 59.1 Å³ per formula unit, formation energy -263 kJ/mol

### FeHO2
Space group Pm (No. 6), 64 atoms in the conventional cell
Cell: a = 10.329 Å, b = 6.050 Å, c = 10.437 Å, β = 90.09 °
Fe ×2 at 0.3451 0.7618 0.8857; neighbours 6 O at 1.85–2.12 Å
Fe ×2 at 0.1525 0.7501 0.3781; neighbours 6 O at 1.89–2.13 Å
Fe ×1 at 0.8516 0.5000 0.3684; neighbours 6 O at 1.95–2.13 Å
Fe ×1 at 0.6638 0.5000 0.8807; neighbours 6 O at 1.87–2.16 Å
Fe ×2 at 0.6635 0.7396 0.1737; neighbours 6 O at 1.94–2.12 Å
Fe ×2 at 0.8556 0.7484 0.6702; neighbours 6 O at 1.91–2.16 Å
Fe ×1 at 0.1522 0.5000 0.6692; neighbours 6 O at 1.89–2.16 Å
Fe ×1 at 0.3580 0.5000 0.1762; neighbours 6 O at 1.88–2.12 Å
Fe ×1 at 0.8571 0.0000 0.3798; neighbours 6 O at 1.92–2.10 Å
Fe ×1 at 0.6495 0.0000 0.8783; neighbours 6 O at 1.91–2.14 Å
Fe ×1 at 0.1477 0.0000 0.6709; neighbours 6 O at 1.89–2.17 Å
Fe ×1 at 0.3677 0.0000 0.1786; neighbours 6 O at 1.86–2.15 Å
H ×2 at 0.3467 0.7734 0.6113; neighbours 1 O at 0.96 Å
H ×2 at 0.4266 0.7391 0.3691; neighbours 1 O at 0.96 Å
H ×1 at 0.9141 0.5000 0.8788; neighbours 1 O at 0.96 Å
H ×2 at 0.6587 0.7609 0.4463; neighbours 1 O at 0.96 Å
H ×2 at 0.5913 0.7639 0.6725; neighbours 1 O at 0.96 Å
H ×1 at 0.1503 0.5000 0.9366; neighbours 1 O at 0.96 Å
H ×1 at 0.4581 0.5000 0.7550; neighbours 1 O at 0.97 Å
H ×1 at 0.0854 0.5000 0.1848; neighbours 1 O at 0.96 Å
H ×1 at 0.8639 0.0000 0.1192; neighbours 1 O at 0.96 Å
H ×1 at 0.9147 0.0000 0.8740; neighbours 1 O at 0.96 Å
H ×1 at 0.1449 0.0000 0.9421; neighbours 1 O at 0.96 Å
H ×1 at 0.0939 0.0000 0.1820; neighbours 1 O at 0.96 Å
O ×2 at 0.2974 0.7492 0.6880; neighbours 1 H at 0.96 Å, 3 Fe at 2.12–2.17 Å
O ×2 at 0.0395 0.7485 0.6920; neighbours 3 Fe at 1.90–1.92 Å
O ×2 at 0.3497 0.7497 0.3178; neighbours 1 H at 0.96 Å, 3 Fe at 2.11–2.13 Å
O ×2 at 0.3364 0.7504 0.0626; neighbours 3 Fe at 1.85–1.96 Å
O ×1 at 0.7939 0.5000 0.1899; neighbours 3 Fe at 1.96–1.99 Å
O ×1 at 0.5389 0.5000 0.1915; neighbours 3 Fe at 1.88–1.95 Å
O ×1 at 0.8460 0.5000 0.8163; neighbours 1 H at 0.96 Å, 3 Fe at 2.00–2.14 Å
O ×1 at 0.8335 0.5000 0.5598; neighbours 3 Fe at 1.91–2.01 Å
O ×2 at 0.7114 0.7573 0.3709; neighbours 1 H at 0.96 Å, 3 Fe at 2.10–2.13 Å
O ×2 at 0.9704 0.7507 0.3615; neighbours 3 Fe at 1.89–1.95 Å
O ×2 at 0.6607 0.7506 0.7330; neighbours 1 H at 0.96 Å, 3 Fe at 2.12–2.16 Å
O ×2 at 0.6691 0.7491 0.9875; neighbours 3 Fe at 1.87–1.94 Å
O ×1 at 0.2114 0.5000 0.8674; neighbours 1 H at 0.96 Å, 3 Fe at 2.11–2.16 Å
O ×1 at 0.4661 0.5000 0.8472; neighbours 1 H at 0.97 Å, 3 Fe at 2.06 Å
O ×1 at 0.1630 0.5000 0.2359; neighbours 1 H at 0.96 Å, 3 Fe at 2.11 Å
O ×1 at 0.1778 0.5000 0.4902; neighbours 3 Fe at 1.89–1.93 Å
O ×1 at 0.8009 0.0000 0.1865; neighbours 1 H at 0.96 Å, 3 Fe at 2.10–2.12 Å
O ×1 at 0.5474 0.0000 0.1906; neighbours 3 Fe at 1.86–1.99 Å
O ×1 at 0.8427 0.0000 0.8159; neighbours 1 H at 0.96 Å, 3 Fe at 2.10–2.16 Å
O ×1 at 0.8348 0.0000 0.5623; neighbours 3 Fe at 1.91 Å
O ×1 at 0.2027 0.0000 0.8702; neighbours 1 H at 0.96 Å, 3 Fe at 2.07–2.16 Å
O ×1 at 0.4631 0.0000 0.8590; neighbours 3 Fe at 1.91–1.94 Å
O ×1 at 0.1681 0.0000 0.2374; neighbours 1 H at 0.96 Å, 3 Fe at 2.11–2.15 Å
O ×1 at 0.1783 0.0000 0.4920; neighbours 3 Fe at 1.89–1.94 Å
Volume 40.8 Å³ per formula unit, formation energy -551 kJ/mol

### La3Rh4Pb13
Space group Pm-3n (No. 223), 40 atoms in the conventional cell
Cell: a = 9.947 Å
La ×6 at 0.5000 0.0000 0.2500; neighbours 12 Pb at 3.48 Å, 4 Rh at 3.52 Å, 2 La at 4.97 Å
Rh ×8 at 0.2500 0.7500 0.2500; neighbours 6 Pb at 2.72 Å, 3 La at 3.52 Å
Pb ×2 at 0.0000 0.0000 0.0000; neighbours 12 Pb at 3.42 Å
Pb ×24 at 0.3069 0.8456 0.0000; neighbours 2 Rh at 2.72 Å, 4 Pb at 3.07–3.42 Å, 3 La at 3.48 Å
Volume 492.1 Å³ per formula unit, formation energy -897 kJ/mol

### PdAg3
Space group P6_3/mmc (No. 194), 8 atoms in the conventional cell
Cell: a = 5.664 Å, c = 4.632 Å
Ag ×6 at 0.8322 0.1678 0.7500; neighbours 8 Ag at 2.81–2.85 Å, 4 Pd at 2.83 Å
Pd ×2 at 0.6667 0.3333 0.2500; neighbours 12 Ag at 2.83 Å
Volume 64.4 Å³ per formula unit, formation energy -21 kJ/mol